# Crystal structures (computed, from a machine-learned potential, ±0.03 eV/atom)

AsN2S3F6
Space group P-1 (No. 2), 24 atoms in the conventional cell
Cell: a = 5.464 Å, b = 7.614 Å, c = 9.455 Å, α = 88.68 °, β = 81.80 °, γ = 74.40 °
As ×2 at 0.9236 0.2199 0.7808; neighbours 6 F at 1.71–1.74 Å
S ×2 at 0.4685 0.2069 0.1513; neighbours 1 N at 1.61 Å, 1 S at 2.14 Å
S ×2 at 0.5641 0.7338 0.5605; neighbours 2 N at 1.56 Å
S ×2 at 0.2757 0.6417 0.7983; neighbours 1 N at 1.61 Å, 1 S at 2.14 Å
N ×2 at 0.6495 0.3585 0.3732; neighbours 2 S at 1.57–1.61 Å
N ×2 at 0.6580 0.8150 0.6865; neighbours 2 S at 1.56–1.61 Å
F ×2 at 0.2854 0.6438 0.0835; neighbours 1 As at 1.74 Å
F ×2 at 0.1236 0.9698 0.1297; neighbours 1 As at 1.72 Å
F ×2 at 0.8257 0.7810 0.1288; neighbours 1 As at 1.71 Å
F ×2 at 0.9628 0.4144 0.6924; neighbours 1 As at 1.73 Å
F ×2 at 0.8687 0.9158 0.3531; neighbours 1 As at 1.73 Å
F ×2 at 0.3312 0.7717 0.3092; neighbours 1 As at 1.72 Å
Volume 187.5 Å³ per formula unit, formation energy -1.153 eV/atom

As2N4Se3S3F12
Space group P2_1/c (No. 14), 96 atoms in the conventional cell
Cell: a = 9.616 Å, b = 15.726 Å, c = 13.095 Å, β = 128.69 °
As ×4 at 0.8838 0.1555 0.1296; neighbours 6 F at 1.71–1.75 Å
As ×4 at 0.4305 0.5657 0.2046; neighbours 6 F at 1.71–1.76 Å
Se ×4 at 0.2702 0.3839 0.3950; neighbours 1 N at 1.78 Å, 1 S at 2.26 Å
Se ×4 at 0.1538 0.1991 0.5296; neighbours 1 N at 1.79 Å, 1 Se at 2.37 Å
Se ×4 at 0.3287 0.1897 0.4597; neighbours 1 N at 1.78 Å, 1 Se at 2.37 Å
S ×4 at 0.5329 0.1840 0.7400; neighbours 2 N at 1.55 Å
S ×4 at 0.8941 0.4014 0.1903; neighbours 2 N at 1.56 Å
S ×4 at 0.1003 0.3898 0.4592; neighbours 1 N at 1.61 Å, 1 Se at 2.26 Å
N ×4 at 0.0819 0.3925 0.2269; neighbours 1 S at 1.56 Å, 1 Se at 1.78 Å
N ×4 at 0.5338 0.1808 0.6217; neighbours 1 S at 1.56 Å, 1 Se at 1.78 Å
N ×4 at 0.9097 0.4011 0.3164; neighbours 2 S at 1.56–1.61 Å
N ×4 at 0.3433 0.1928 0.6993; neighbours 1 S at 1.55 Å, 1 Se at 1.79 Å
F ×4 at 0.8330 0.2442 0.0354; neighbours 1 As at 1.72 Å
F ×4 at 0.9427 0.0692 0.2293; neighbours 1 As at 1.71 Å
F ×4 at 0.4114 0.4978 0.2982; neighbours 1 As at 1.72 Å
F ×4 at 0.2404 0.6180 0.1527; neighbours 1 As at 1.71 Å
F ×4 at 0.6248 0.5161 0.2591; neighbours 1 As at 1.72 Å
F ×4 at 0.4562 0.6356 0.1160; neighbours 1 As at 1.73 Å
F ×4 at 0.6696 0.1518 0.0756; neighbours 1 As at 1.71 Å
F ×4 at 0.5549 0.6351 0.3394; neighbours 1 As at 1.76 Å
F ×4 at 0.8314 0.0905 0.0048; neighbours 1 As at 1.71 Å
F ×4 at 0.9457 0.2213 0.2602; neighbours 1 As at 1.75 Å
F ×4 at 0.3101 0.4971 0.0734; neighbours 1 As at 1.72 Å
F ×4 at 0.1011 0.1631 0.1858; neighbours 1 As at 1.73 Å
Volume 386.4 Å³ per formula unit, formation energy -1.153 eV/atom

As2N2Se2SF12
Space group C2 (No. 5), 76 atoms in the conventional cell
Cell: a = 12.474 Å, b = 8.628 Å, c = 10.607 Å, β = 95.18 °
As ×4 at 0.8601 0.4802 0.2543; neighbours 6 F at 1.72–1.75 Å
As ×2 at 0.0000 0.9984 0.5000; neighbours 6 F at 1.72 Å
As ×2 at 0.0000 0.0086 0.0000; neighbours 6 F at 1.71–1.73 Å
Se ×4 at 0.2001 0.3591 0.1432; neighbours 1 N at 1.72 Å, 1 Se at 2.32 Å
Se ×4 at 0.2210 0.3522 0.3624; neighbours 1 N at 1.72 Å, 1 Se at 2.32 Å
S ×4 at 0.1489 0.6480 0.2605; neighbours 2 N at 1.58 Å
N ×4 at 0.1601 0.5502 0.1368; neighbours 1 S at 1.58 Å, 1 Se at 1.72 Å
N ×4 at 0.1847 0.5430 0.3791; neighbours 1 S at 1.58 Å, 1 Se at 1.72 Å
F ×4 at 0.8125 0.3475 0.1416; neighbours 1 As at 1.72 Å
F ×4 at 0.9035 0.6157 0.3663; neighbours 1 As at 1.72 Å
F ×4 at 0.9835 0.3907 0.2721; neighbours 1 As at 1.72 Å
F ×4 at 0.8137 0.3640 0.3699; neighbours 1 As at 1.72 Å
F ×4 at 0.7356 0.5747 0.2389; neighbours 1 As at 1.75 Å
F ×4 at 0.9023 0.5975 0.1379; neighbours 1 As at 1.72 Å
F ×4 at 0.0858 0.8578 0.4511; neighbours 1 As at 1.73 Å
F ×4 at 0.0847 0.1391 0.4504; neighbours 1 As at 1.72 Å
F ×4 at 0.4287 0.4971 0.3531; neighbours 1 As at 1.72 Å
F ×4 at 0.0353 0.8690 0.1110; neighbours 1 As at 1.71 Å
F ×4 at 0.3697 0.5105 0.0439; neighbours 1 As at 1.73 Å
F ×4 at 0.0344 0.1518 0.1099; neighbours 1 As at 1.73 Å
Volume 284.2 Å³ per formula unit, formation energy -1.564 eV/atom

---

# Crystal structure (±0.7 kcal/mol per atom)

### AsN2SeS2F6
Space group P2_1/c (No. 14), 96 atoms in the conventional cell
Cell: a = 9.577 Å, b = 15.722 Å, c = 13.049 Å, β = 129.16 °
As ×4 at 0.3909 0.8454 0.1346; neighbours 6 F at 1.71–1.76 Å
As ×4 at 0.0697 0.9364 0.2979; neighbours 6 F at 1.71–1.76 Å
Se ×4 at 0.2264 0.3848 0.6016; neighbours 1 N at 1.78 Å, 1 S at 2.25 Å
Se ×4 at 0.6582 0.7006 0.0308; neighbours 1 N at 1.78 Å, 1 S at 2.27 Å
S ×4 at 0.5998 0.6113 0.4594; neighbours 1 N at 1.61 Å, 1 Se at 2.25 Å
S ×4 at 0.0389 0.6848 0.2414; neighbours 2 N at 1.56 Å
S ×4 at 0.1667 0.3054 0.0301; neighbours 1 N at 1.62 Å, 1 Se at 2.27 Å
S ×4 at 0.3936 0.5999 0.1880; neighbours 2 N at 1.56 Å
N ×4 at 0.5841 0.6076 0.2276; neighbours 1 S at 1.56 Å, 1 Se at 1.78 Å
N ×4 at 0.1515 0.1932 0.2983; neighbours 1 S at 1.56 Å, 1 Se at 1.78 Å
N ×4 at 0.0258 0.6839 0.1156; neighbours 2 S at 1.56–1.62 Å
N ×4 at 0.4073 0.6008 0.3140; neighbours 2 S at 1.57–1.61 Å
F ×4 at 0.0513 0.3649 0.3360; neighbours 1 As at 1.76 Å
F ×4 at 0.0896 0.4971 0.7029; neighbours 1 As at 1.72 Å
F ×4 at 0.8130 0.5074 0.0724; neighbours 1 As at 1.72 Å
F ×4 at 0.3320 0.7574 0.0362; neighbours 1 As at 1.72 Å
F ×4 at 0.1757 0.8517 0.0810; neighbours 1 As at 1.71 Å
F ×4 at 0.4564 0.9307 0.2377; neighbours 1 As at 1.71 Å
F ×4 at 0.4507 0.7785 0.2645; neighbours 1 As at 1.76 Å
F ×4 at 0.1291 0.4853 0.2627; neighbours 1 As at 1.71 Å
F ×4 at 0.0434 0.8679 0.3873; neighbours 1 As at 1.72 Å
F ×4 at 0.3378 0.9112 0.0095; neighbours 1 As at 1.72 Å
F ×4 at 0.2650 0.8853 0.3556; neighbours 1 As at 1.71 Å
F ×4 at 0.6080 0.8350 0.1896; neighbours 1 As at 1.73 Å
Volume 190.4 Å³ per formula unit, formation energy −320 kcal/mol